# Relaxed crystal structures (computed, ±0.7 kcal/mol per atom)

### KMnBr3
Space group Pnma (No. 62), 20 atoms in the conventional cell
Cell: a = 9.230 Å, b = 4.032 Å, c = 14.995 Å
K ×4 at 0.5653 0.7500 0.6760; neighbours 9 Br at 3.32–3.97 Å
Mn ×4 at 0.1658 0.2500 0.5552; neighbours 6 Br at 2.58–2.75 Å
Br ×4 at 0.2850 0.2500 0.7105; neighbours 1 Mn at 2.58 Å, 4 K at 3.32 Å
Br ×4 at 0.3309 0.7500 0.4918; neighbours 2 Mn at 2.70 Å, 3 K at 3.36–3.51 Å
Br ×4 at 0.0215 0.2500 0.3972; neighbours 3 Mn at 2.72–2.75 Å, 2 K at 3.41–3.97 Å
Volume 139.5 Å³ per formula unit, formation energy -186 kcal/mol

### K3MoBr6
Space group Fm-3m (No. 225), 40 atoms in the conventional cell
Cell: a = 11.152 Å
K ×8 at 0.2500 0.2500 0.2500; neighbours 12 Br at 3.95 Å
K ×4 at 0.0000 0.0000 0.0000; neighbours 6 Br at 3.01 Å
Mo ×4 at 0.0000 0.0000 0.5000; neighbours 6 Br at 2.57 Å
Br ×24 at 0.7304 0.0000 0.0000; neighbours 1 Mo at 2.57 Å, 5 K at 3.01–3.95 Å
Volume 346.7 Å³ per formula unit, formation energy -321 kcal/mol

### K2NaMoBr6
Space group Fm-3m (No. 225), 40 atoms in the conventional cell
Cell: a = 10.725 Å
K ×8 at 0.2500 0.2500 0.2500; neighbours 12 Br at 3.79 Å
Na ×4 at 0.5000 0.5000 0.0000; neighbours 6 Br at 2.79 Å
Mo ×4 at 0.5000 0.0000 0.0000; neighbours 6 Br at 2.57 Å
Br ×24 at 0.2396 0.5000 0.0000; neighbours 1 Mo at 2.57 Å, 1 Na at 2.79 Å, 4 K at 3.79 Å
Volume 308.5 Å³ per formula unit, formation energy -321 kcal/mol

### K4Mo2S4BrO20
Space group P1 (No. 1), 62 atoms in the conventional cell
Cell: a = 8.775 Å, b = 10.447 Å, c = 10.833 Å, α = 87.46 °, β = 86.20 °, γ = 82.72 °
K: neighbours 7 to 11 O at 2.56–3.55 Å
Mo: neighbours 5 to 6 O at 1.68–2.35 Å, 1 Mo at 2.48–2.53 Å
S: neighbours 4 O at 1.42–1.58 Å
Br: neighbours 3 O at 1.62–1.70 Å
O: neighbours 0 to 1 S at 1.42–1.58 Å, 0 to 2 Mo at 1.68–2.35 Å, 0 to 3 K at 2.56–3.55 Å, 0 to 1 Br at 1.62–1.70 Å
Volume 491.1 Å³ per formula unit, formation energy -1144 kcal/mol

### KOsNBr4O2
Space group P2_1 (No. 4), 18 atoms in the conventional cell
Cell: a = 8.370 Å, b = 3.980 Å, c = 12.750 Å, β = 102.03 °
K ×2 at 0.4519 0.5806 0.8468; neighbours 5 O at 2.66–2.87 Å, 2 Br at 3.33–3.40 Å, 1 N at 3.57 Å
Os ×2 at 0.1809 0.4960 0.2520; neighbours 2 N at 1.66–2.32 Å, 1 O at 1.96 Å, 3 Br at 2.45–2.51 Å
Br ×2 at 0.8789 0.5959 0.1995; neighbours 1 Os at 2.51 Å, 2 K at 3.33–3.40 Å
Br ×2 at 0.1672 0.6211 0.4381; neighbours 1 Os at 2.45 Å
Br ×2 at 0.1755 0.5996 0.0594; neighbours 1 O at 1.74 Å, 1 Os at 2.48 Å
Br ×2 at 0.5616 0.4357 0.3951; neighbours 1 O at 1.87 Å
N ×2 at 0.1765 0.0795 0.2490; neighbours 2 Os at 1.66–2.32 Å, 1 K at 3.57 Å
O ×2 at 0.4157 0.5833 0.2723; neighbours 1 Br at 1.87 Å, 1 Os at 1.96 Å, 2 K at 2.86–2.87 Å
O ×2 at 0.6254 0.0818 0.9611; neighbours 1 Br at 1.74 Å, 3 K at 2.66–2.71 Å
Volume 207.7 Å³ per formula unit, formation energy -66 kcal/mol

### KOsNBr4O2
Space group Cmc2_1 (No. 36), 36 atoms in the conventional cell
Cell: a = 9.113 Å, b = 15.471 Å, c = 7.195 Å
K ×4 at 0.0000 0.1695 0.9764; neighbours 2 O at 2.78–3.31 Å, 6 Br at 3.32–3.49 Å
Os ×4 at 0.0000 0.6675 0.9745; neighbours 1 O at 1.72 Å, 1 N at 1.93 Å, 4 Br at 2.50 Å
Br ×8 at 0.6939 0.0545 0.9313; neighbours 1 Os at 2.50 Å, 1 K at 3.32 Å
Br ×8 at 0.8107 0.2231 0.5703; neighbours 1 Os at 2.51 Å, 2 K at 3.35–3.49 Å
N ×4 at 0.0000 0.3657 0.7330; neighbours 1 O at 1.14 Å, 1 Os at 1.93 Å
O ×4 at 0.0000 0.6206 0.3886; neighbours 1 N at 1.14 Å, 1 K at 3.31 Å
O ×4 at 0.0000 0.7026 0.7474; neighbours 1 Os at 1.72 Å, 1 K at 2.78 Å
Volume 253.6 Å³ per formula unit, formation energy -101 kcal/mol

### K2Nb3Br9
Space group C2/m (No. 12), 56 atoms in the conventional cell
Cell: a = 10.594 Å, b = 16.935 Å, c = 9.890 Å, β = 115.50 °
K ×8 at 0.8995 0.8393 0.1750; neighbours 11 Br at 3.14–4.11 Å
Nb ×8 at 0.8676 0.5870 0.3617; neighbours 5 Br at 2.59–2.80 Å
Nb ×4 at 0.1136 0.5000 0.3706; neighbours 5 Br at 2.58–2.77 Å
Br ×8 at 0.8087 0.2041 0.8253; neighbours 1 Nb at 2.80 Å, 3 K at 3.18–3.25 Å
Br ×4 at 0.3259 0.5000 0.8373; neighbours 2 Nb at 2.60 Å, 4 K at 4.02–4.11 Å
Br ×8 at 0.0240 0.6058 0.8258; neighbours 2 Nb at 2.58 Å, 2 K at 4.04–4.10 Å
Br ×8 at 0.7012 0.6075 0.4900; neighbours 2 Nb at 2.60 Å, 2 K at 3.49–4.00 Å
Br ×4 at 0.0000 0.2862 0.5000; neighbours 2 Nb at 2.61 Å, 2 K at 3.61 Å
Br ×4 at 0.2648 0.5000 0.2020; neighbours 1 Nb at 2.77 Å, 2 K at 3.14 Å
Volume 400.4 Å³ per formula unit, formation energy -427 kcal/mol

### K3Nb6SBr17
Space group C2/c (No. 15), 108 atoms in the conventional cell
Cell: a = 17.032 Å, b = 18.575 Å, c = 9.271 Å, β = 90.87 °
K ×8 at 0.2687 0.5494 0.8348; neighbours 12 Br at 3.27–4.20 Å
K ×4 at 0.0000 0.4567 0.7500; neighbours 10 Br at 3.42–3.75 Å
Nb ×8 at 0.0170 0.8217 0.5139; neighbours 1 S at 2.36 Å, 5 Br at 2.59–2.75 Å
Nb ×8 at 0.0738 0.6856 0.6402; neighbours 1 S at 2.36 Å, 5 Br at 2.56–2.71 Å
Nb ×8 at 0.1292 0.8245 0.7620; neighbours 1 S at 2.37 Å, 5 Br at 2.58–2.68 Å
S ×4 at 0.0000 0.7776 0.7500; neighbours 6 Nb at 2.36 Å
Br ×8 at 0.0610 0.9362 0.8922; neighbours 2 Nb at 2.66 Å, 2 K at 3.83–4.18 Å
Br ×8 at 0.9182 0.2821 0.6281; neighbours 2 Nb at 2.56–2.59 Å, 1 K at 3.70 Å
Br ×8 at 0.1293 0.7765 0.0307; neighbours 2 Nb at 2.65 Å, 1 K at 3.87 Å
Br ×8 at 0.0655 0.6206 0.8979; neighbours 2 Nb at 2.68 Å, 3 K at 3.51–3.76 Å
Br ×8 at 0.1302 0.5561 0.5551; neighbours 1 Nb at 2.71 Å, 4 K at 3.42–3.70 Å
Br ×4 at 0.0000 0.1126 0.7500; neighbours 2 Nb at 2.75 Å, 2 K at 4.20 Å
Br ×8 at 0.2190 0.7205 0.6806; neighbours 2 Nb at 2.58 Å, 1 K at 3.58 Å
Br ×8 at 0.7620 0.3933 0.8370; neighbours 1 Nb at 2.68 Å, 2 K at 3.27–3.35 Å
Br ×8 at 0.6490 0.3916 0.5186; neighbours 2 Nb at 2.60 Å, 2 K at 3.51–3.75 Å
Volume 733.1 Å³ per formula unit, formation energy -809 kcal/mol